## Relaxed crystal structures (calculated, from a machine-learned potential, ±1.2 kcal/mol per atom)

CaLa2MoO6
Space group P-1 (No. 2), 10 atoms in the conventional cell
Cell: a = 5.670 Å, b = 5.715 Å, c = 5.762 Å, α = 61.81 °, β = 62.45 °, γ = 62.84 °
Ca ×1 at 0.5000 0.5000 0.5000; neighbours 6 O at 2.26–2.28 Å
La ×2 at 0.7633 0.7560 0.7670; neighbours 9 O at 2.34–3.26 Å
Mo ×1 at 0.0000 0.0000 0.0000; neighbours 6 O at 2.00–2.07 Å
O ×2 at 0.1297 0.7743 0.3353; neighbours 1 Mo at 2.01 Å, 1 Ca at 2.28 Å, 3 La at 2.38–3.10 Å
O ×2 at 0.3398 0.1281 0.7950; neighbours 1 Mo at 2.00 Å, 1 Ca at 2.27 Å, 3 La at 2.37–3.26 Å
O ×2 at 0.7770 0.3373 0.1409; neighbours 1 Mo at 2.07 Å, 1 Ca at 2.26 Å, 3 La at 2.34–3.11 Å
Volume 139.0 Å³ per formula unit, formation energy −717 kcal/mol

Hf4Ni4Si7
Space group I4/mmm (No. 139), 60 atoms in the conventional cell
Cell: a = 12.818 Å, c = 5.083 Å
Hf ×8 at 0.6367 0.6367 0.5000; neighbours 7 Si at 2.68–2.86 Å, 4 Ni at 3.05 Å, 6 Hf at 3.18–3.50 Å
Hf ×8 at 0.3050 0.5000 0.0000; neighbours 7 Si at 2.68–2.85 Å, 4 Ni at 3.04 Å, 6 Hf at 3.18–3.53 Å
Si ×8 at 0.0910 0.5000 0.0000; neighbours 1 Si at 2.33 Å, 4 Ni at 2.38 Å, 1 Hf at 2.74 Å
Si ×4 at 0.0000 0.0000 0.7489; neighbours 2 Si at 2.53–2.55 Å, 8 Hf at 2.79 Å
Si ×8 at 0.2913 0.2913 0.0000; neighbours 4 Ni at 2.38 Å, 5 Hf at 2.68–2.86 Å
Si ×8 at 0.7953 0.5000 0.5000; neighbours 4 Ni at 2.39 Å, 4 Hf at 2.68–2.85 Å
Ni ×16 at 0.1471 0.6471 0.7500; neighbours 6 Si at 2.38 Å, 2 Ni at 2.54 Å, 4 Hf at 3.04 Å
Volume 208.8 Å³ per formula unit, formation energy −265 kcal/mol
Same arrangement of atoms: Nb4Co4Si7, Zr4Fe4Si7, Ti4Ni4Si7, Ti4Ni4Ge7

ErHfIr2
Space group I4/mmm (No. 139), 8 atoms in the conventional cell
Cell: a = 4.549 Å, c = 6.958 Å
Er ×2 at 0.5000 0.5000 0.0000; neighbours 8 Ir at 2.86 Å, 6 Hf at 3.22–3.48 Å, 4 Er at 4.55 Å
Hf ×2 at 0.5000 0.5000 0.5000; neighbours 8 Ir at 2.86 Å, 6 Er at 3.22–3.48 Å
Ir ×4 at 0.0000 0.5000 0.7500; neighbours 4 Hf at 2.86 Å, 4 Er at 2.86 Å, 6 Ir at 3.22–3.48 Å
Volume 72.0 Å³ per formula unit, formation energy −79 kcal/mol
Same arrangement of atoms: HfRh2Ga, YbHfIr2

CeFeGe3
Space group I4mm (No. 107), 10 atoms in the conventional cell
Cell: a = 4.280 Å, c = 9.908 Å
Ce ×2 at 0.0000 0.0000 0.3311; neighbours 12 Ge at 3.09–3.34 Å, 5 Fe at 3.31–3.44 Å, 4 Ce at 4.28 Å
Fe ×2 at 0.5000 0.5000 0.4972; neighbours 5 Ge at 2.25–2.33 Å, 5 Ce at 3.31–3.44 Å
Ge ×4 at 0.5000 0.0000 0.0901; neighbours 2 Fe at 2.33 Å, 2 Ge at 2.78 Å, 4 Ce at 3.21–3.34 Å
Ge ×2 at 0.5000 0.5000 0.2697; neighbours 1 Fe at 2.25 Å, 4 Ge at 2.78 Å, 4 Ce at 3.09 Å
Volume 90.7 Å³ per formula unit, formation energy −66 kcal/mol
Same arrangement of atoms: LaRhGe3, CaIrSi3, SmCoGe3, NdRhSi3

LiCe2Pb
Space group Fm-3m (No. 225), 16 atoms in the conventional cell
Cell: a = 7.689 Å
Li ×4 at 0.5000 0.0000 0.5000; neighbours 8 Ce at 3.33 Å
Ce ×8 at 0.2500 0.2500 0.2500; neighbours 4 Pb at 3.33 Å, 4 Li at 3.33 Å, 6 Ce at 3.84 Å
Pb ×4 at 0.0000 0.0000 0.5000; neighbours 8 Ce at 3.33 Å
Volume 113.6 Å³ per formula unit, formation energy −37 kcal/mol
Same arrangement of atoms: Dy2HgTl, BeSc2Ru, Tm2AgTl

BeCr3
Space group Pm-3m (No. 221), 4 atoms in the conventional cell
Cell: a = 3.535 Å
Be ×1 at 0.5000 0.5000 0.5000; neighbours 12 Cr at 2.50 Å
Cr ×3 at 0.5000 0.0000 0.0000; neighbours 4 Be at 2.50 Å, 8 Cr at 2.50 Å
Volume 44.2 Å³ per formula unit, formation energy 17 kcal/mol
Same arrangement of atoms: Pt3Al, Mg3Sn, Ag3Zn, CdTl3

LiDy2O2F2
Space group R-3m (No. 166), 21 atoms in the conventional cell
Cell: a = 3.927 Å, c = 18.783 Å
Li ×3 at 0.3333 0.6667 0.1667; neighbours 2 O at 2.03 Å, 6 F at 2.33 Å
Dy ×6 at 0.0000 0.0000 0.2674; neighbours 4 O at 2.27–2.34 Å, 4 F at 2.42–2.65 Å
O ×6 at 0.3333 0.6667 0.0584; neighbours 1 Li at 2.03 Å, 4 Dy at 2.27–2.34 Å
F ×6 at 0.0000 0.0000 0.1387; neighbours 3 Li at 2.33 Å, 4 Dy at 2.42–2.65 Å
Volume 83.6 Å³ per formula unit, formation energy −546 kcal/mol

V3Pt
Space group Pm-3m (No. 221), 4 atoms in the conventional cell
Cell: a = 3.825 Å
V ×3 at 0.0000 0.0000 0.5000; neighbours 4 Pt at 2.70 Å, 8 V at 2.70 Å
Pt ×1 at 0.5000 0.5000 0.5000; neighbours 12 V at 2.70 Å
Volume 56.0 Å³ per formula unit, formation energy −26 kcal/mol
Same arrangement of atoms: Ni3Pt, K3Ba, RbYb3, KAc3